## Crystal structures (calculated, ±5 kJ/mol per atom)

TmMo6Se8
Space group R-3 (No. 148), 45 atoms in the conventional cell
Cell: a = 9.342 Å, c = 11.740 Å
Tm ×3 at 0.0000 0.0000 0.0000
Mo ×18 at 0.3535 0.5127 0.0713
Se ×6 at 0.3333 0.6667 0.9029
Se ×18 at 0.2838 0.9610 0.0836
Volume 295.8 Å³ per formula unit, formation energy -1192 kJ/mol
Same arrangement of atoms: PrMo6S8, DyMo6S8, TmMo6S8, PuMo6Se8

Ca6Au15Ge7
Space group Pm (No. 6), 28 atoms in the conventional cell
Cell: a = 9.519 Å, b = 4.383 Å, c = 13.086 Å, β = 90.62 °
Ca ×1 at 0.0008 0.5000 0.8107
Ca ×1 at 0.9977 0.5000 0.1904
Ca ×1 at 0.4967 0.0000 0.6879
Ca ×1 at 0.4994 0.0000 0.3095
Ca ×1 at 0.4983 0.0000 0.0006
Ca ×1 at 0.0102 0.5000 0.5025
Ge ×1 at 0.3484 0.5000 0.8201
Ge ×1 at 0.6465 0.5000 0.1840
Ge ×1 at 0.8519 0.0000 0.6835
Ge ×1 at 0.1473 0.0000 0.3133
Ge ×1 at 0.7334 0.5000 0.3750
Ge ×1 at 0.7714 0.0000 0.8755
Ge ×1 at 0.2222 0.0000 0.1231
Au ×1 at 0.7376 0.5000 0.6380
Au ×1 at 0.2620 0.5000 0.3613
Au ×1 at 0.2372 0.0000 0.8662
Au ×1 at 0.7595 0.0000 0.1390
Au ×1 at 0.3855 0.5000 0.1593
Au ×1 at 0.6106 0.5000 0.8408
Au ×1 at 0.8878 0.0000 0.3420
Au ×1 at 0.1120 0.0000 0.6588
Au ×1 at 0.5061 0.5000 0.4890
Au ×1 at 0.9958 0.0000 0.9997
Au ×1 at 0.1924 0.5000 0.9998
Au ×1 at 0.8016 0.5000 0.0029
Au ×1 at 0.6993 0.0000 0.5027
Au ×1 at 0.3006 0.0000 0.4949
Au ×1 at 0.2879 0.5000 0.6293
Volume 546.0 Å³ per formula unit, formation energy -1223 kJ/mol

GdAlO3
Space group Pm-3m (No. 221), 5 atoms in the conventional cell
Cell: a = 3.685 Å
Gd ×1 at 0.5000 0.5000 0.5000
Al ×1 at 0.0000 0.0000 0.0000
O ×3 at 0.5000 0.0000 0.0000
Volume 50.1 Å³ per formula unit, formation energy -1766 kJ/mol
Same arrangement of atoms: RbCdO3, BaRhO3, LaSnO3, YbCrO3

Cs4KLiGa2F12
Space group R-3m (No. 166), 60 atoms in the conventional cell
Cell: a = 6.258 Å, c = 30.317 Å
Cs ×6 at 0.0000 0.0000 0.7137
Cs ×6 at 0.3333 0.6667 0.8000
K ×3 at 0.0000 0.0000 0.0000
Li ×3 at 0.6667 0.3333 0.8333
Ga ×6 at 0.6667 0.3333 0.9174
F ×18 at 0.5234 0.4766 0.7151
F ×18 at 0.8039 0.6078 0.7889
Volume 342.7 Å³ per formula unit, formation energy -6022 kJ/mol
Same arrangement of atoms: Cs4KLiFe2F12